# Crystal structures (computed, ±5 kJ/mol per atom)

### CoV4H12C2N6O20
Space group P1 (No. 1), 45 atoms in the conventional cell
Cell: a = 3.676 Å, b = 8.133 Å, c = 18.515 Å, α = 92.31 °, β = 93.24 °, γ = 101.90 °
V ×1 at 0.2210 0.9127 0.0534
V ×1 at 0.2094 0.8999 0.4447
V ×1 at 0.7776 0.0962 0.9508
V ×1 at 0.8142 0.0817 0.5607
Co ×1 at 0.9990 0.5044 0.0005
H ×1 at 0.1504 0.4600 0.2097
H ×1 at 0.3902 0.4898 0.3277
H ×1 at 0.8635 0.5449 0.7855
H ×1 at 0.5896 0.5058 0.6708
H ×1 at 0.2238 0.6316 0.1547
H ×1 at 0.7564 0.6491 0.3554
H ×1 at 0.7869 0.3823 0.8451
H ×1 at 0.2299 0.3405 0.6462
H ×1 at 0.6359 0.8790 0.2008
H ×1 at 0.8846 0.8811 0.2846
H ×1 at 0.3778 0.1307 0.8051
H ×1 at 0.1159 0.1198 0.7221
C ×1 at 0.5219 0.6625 0.2533
C ×1 at 0.4720 0.3414 0.7488
N ×1 at 0.2775 0.5792 0.2020
N ×1 at 0.5931 0.5840 0.3131
N ×1 at 0.7181 0.4322 0.7982
N ×1 at 0.3927 0.4114 0.6872
N ×1 at 0.7028 0.8173 0.2442
N ×1 at 0.2925 0.1891 0.7622
O ×1 at 0.1548 0.7661 0.7291
O ×1 at 0.2098 0.7730 0.6622
O ×1 at 0.9049 0.2295 0.2585
O ×1 at 0.7727 0.2190 0.3205
O ×1 at 0.2878 0.9937 0.1345
O ×1 at 0.1745 0.9774 0.3602
O ×1 at 0.7086 0.0101 0.8708
O ×1 at 0.8296 0.0345 0.6460
O ×1 at 0.1188 0.6975 0.0619
O ×1 at 0.1052 0.6969 0.4374
O ×1 at 0.8794 0.3108 0.9397
O ×1 at 0.9179 0.2848 0.5606
O ×1 at 0.7215 0.9302 0.0248
O ×1 at 0.7291 0.9523 0.4566
O ×1 at 0.2785 0.0807 0.9803
O ×1 at 0.2823 0.0167 0.5386
O ×1 at 0.9754 0.6761 0.6190
O ×1 at 0.9539 0.3145 0.3713
O ×1 at 0.4652 0.5504 0.9693
O ×1 at 0.5332 0.4591 0.0321
Volume 540.0 Å³ per formula unit, formation energy -3565 kJ/mol

### Mg2SeS
Space group P-4m2 (No. 115), 4 atoms in the conventional cell
Cell: a = 4.083 Å, c = 5.764 Å
Mg ×2 at 0.0000 0.5000 0.2373
Se ×1 at 0.0000 0.0000 0.5000
S ×1 at 0.5000 0.5000 0.0000
Volume 96.1 Å³ per formula unit, formation energy -616 kJ/mol
Same arrangement of atoms: In2AsP, InGaAs2, ZnGeAs2, AlInSb2

### RbAgO
Space group I4/mmm (No. 139), 24 atoms in the conventional cell
Cell: a = 10.007 Å, c = 5.731 Å
Rb ×8 at 0.6844 0.0000 0.0000
Ag ×8 at 0.1456 0.8544 0.5000
O ×8 at 0.7106 0.0000 0.5000
Volume 71.7 Å³ per formula unit, formation energy -253 kJ/mol
Same arrangement of atoms: KCuO

### YbCl3
Space group Cmcm (No. 63), 16 atoms in the conventional cell
Cell: a = 3.704 Å, b = 11.888 Å, c = 8.399 Å
Yb ×4 at 0.0000 0.2429 0.2500
Cl ×8 at 0.5000 0.3505 0.0679
Cl ×4 at 0.5000 0.0891 0.2500
Volume 92.5 Å³ per formula unit, formation energy -929 kJ/mol

### Pb3H2O4
Space group P-42_1c (No. 114), 36 atoms in the conventional cell
Cell: a = 7.974 Å, c = 9.254 Å
H ×8 at 0.6558 0.8318 0.2407
Pb ×4 at 0.5000 0.5000 0.2788
Pb ×8 at 0.8009 0.6309 0.0020
O ×8 at 0.8048 0.9223 0.3749
O ×8 at 0.2574 0.1029 0.6700
Volume 147.1 Å³ per formula unit, formation energy -968 kJ/mol
Same arrangement of atoms: Sn3H2O4

### Sr4BiP3O13
Space group P2_1/m (No. 11), 42 atoms in the conventional cell
Cell: a = 9.577 Å, b = 7.231 Å, c = 9.709 Å, β = 119.23 °
Sr ×4 at 0.8358 0.5017 0.1736
Sr ×2 at 0.7259 0.7500 0.7369
Sr ×2 at 0.2520 0.7500 0.4821
Bi ×2 at 0.4961 0.7500 0.2610
P ×2 at 0.1295 0.7500 0.0947
P ×2 at 0.9064 0.7500 0.5364
P ×2 at 0.4737 0.7500 0.8611
O ×2 at 0.0301 0.7500 0.9147
O ×2 at 0.0906 0.7500 0.6183
O ×2 at 0.3700 0.7500 0.9412
O ×4 at 0.2433 0.5803 0.1482
O ×4 at 0.8555 0.5768 0.5929
O ×4 at 0.4306 0.5799 0.7511
O ×2 at 0.0248 0.7500 0.1730
O ×2 at 0.8338 0.7500 0.3559
O ×2 at 0.6526 0.7500 0.9825
O ×2 at 0.4991 0.7500 0.4682
Volume 293.4 Å³ per formula unit, formation energy -6098 kJ/mol

### AlSbO3
Space group P2_12_12_1 (No. 19), 20 atoms in the conventional cell
Cell: a = 4.987 Å, b = 5.380 Å, c = 11.456 Å
Al ×4 at 0.7545 0.4192 0.0093
Sb ×4 at 0.2559 0.4373 0.6845
O ×4 at 0.2776 0.1428 0.5954
O ×4 at 0.1069 0.0291 0.8548
O ×4 at 0.4039 0.6459 0.5462
Volume 76.8 Å³ per formula unit, formation energy -1147 kJ/mol

### Li2Mn3WO8
Space group Pc (No. 7), 28 atoms in the conventional cell
Cell: a = 6.081 Å, b = 6.094 Å, c = 10.143 Å, β = 124.40 °
Li ×2 at 0.5897 0.7686 0.8643
Li ×2 at 0.4149 0.7629 0.1381
Mn ×2 at 0.0029 0.7745 0.5016
Mn ×2 at 0.9953 0.4912 0.7451
Mn ×2 at 0.0077 0.0076 0.2530
W ×2 at 0.4962 0.2686 0.0002
O ×2 at 0.1913 0.7623 0.7268
O ×2 at 0.8130 0.7797 0.2751
O ×2 at 0.7040 0.5182 0.4927
O ×2 at 0.7602 0.0342 0.0155
O ×2 at 0.7172 0.7500 0.7243
O ×2 at 0.2837 0.7545 0.2745
O ×2 at 0.2507 0.5478 0.5046
O ×2 at 0.2723 0.0117 0.9843
Volume 155.1 Å³ per formula unit, formation energy -2916 kJ/mol